Relaxed crystal structure (calculated, machine-learned potential, ±0.03 eV/atom)

### MgTm2S4
Space group Pnma (No. 62), 28 atoms in the conventional cell
Cell: a = 13.277 Å, b = 7.749 Å, c = 6.425 Å
Tm ×4 at 0.0000 0.0000 0.5000; neighbours 6 S at 2.65–2.72 Å
Tm ×4 at 0.2298 0.7500 0.9916; neighbours 6 S at 2.68–2.77 Å
Mg ×4 at 0.0978 0.2500 0.9204; neighbours 4 S at 2.37–2.46 Å
S ×8 at 0.1711 0.0071 0.7324; neighbours 1 Mg at 2.44 Å, 3 Tm at 2.71–2.77 Å
S ×4 at 0.0696 0.7500 0.2443; neighbours 1 Mg at 2.46 Å, 3 Tm at 2.68–2.70 Å
S ×4 at 0.0907 0.2500 0.2889; neighbours 1 Mg at 2.37 Å, 3 Tm at 2.65–2.72 Å
Volume 165.2 Å³ per formula unit, formation energy -2.172 eV/atom


Relaxed crystal structures (±0.03 eV per atom)

### MgV2S4
Space group P-1 (No. 2), 7 atoms in the conventional cell
Cell: a = 3.506 Å, b = 3.509 Å, c = 11.868 Å, α = 82.09 °, β = 81.84 °, γ = 60.07 °
Mg ×1 at 0.0000 0.0000 0.0000; neighbours 6 S at 2.55 Å
V ×2 at 0.0887 0.0815 0.7312; neighbours 6 S at 2.35–2.58 Å
S ×2 at 0.7889 0.7786 0.6299; neighbours 3 V at 2.35 Å
S ×2 at 0.6232 0.6266 0.1320; neighbours 3 Mg at 2.55 Å, 3 V at 2.58 Å
Volume 124.9 Å³ per formula unit, formation energy -8.01 eV per formula unit

### MgV2S4
Space group P-3m1 (No. 164), 7 atoms in the conventional cell
Cell: a = 3.509 Å, c = 11.564 Å
Mg ×1 at 0.0000 0.0000 0.0000; neighbours 6 S at 2.55 Å
V ×2 at 0.0000 0.0000 0.7280; neighbours 6 S at 2.35–2.58 Å
S ×2 at 0.6667 0.3333 0.1337; neighbours 3 Mg at 2.55 Å, 3 V at 2.58 Å
S ×2 at 0.6667 0.3333 0.6253; neighbours 3 V at 2.35 Å
Volume 123.3 Å³ per formula unit, formation energy -8.04 eV per formula unit

### MgVS2
Space group P-3m1 (No. 164), 4 atoms in the conventional cell
Cell: a = 3.586 Å, c = 6.001 Å
Mg ×1 at 0.0000 0.0000 0.5000; neighbours 6 S at 2.58 Å
V ×1 at 0.0000 0.0000 0.0000; neighbours 6 S at 2.54 Å
S ×2 at 0.3333 0.6667 0.2444; neighbours 3 V at 2.54 Å, 3 Mg at 2.58 Å
Volume 66.8 Å³ per formula unit, formation energy -5.46 eV per formula unit
Same arrangement of atoms: CdTlTe2, CdInS2, LiHfSe2, LiTiSe2